## NaMg6Al polymorphs (calculated, ±1.2 kcal/mol)

A) Amm2, 181.0 Å³ per formula unit, relative energy 0.0 kcal/mol; a = 5.118 Å, b = 6.413 Å, c = 11.032 Å
   Na (0.500, 0.500, 0.165): 10 Mg at 3.17–3.20 Å, 2 Al at 3.21 Å
   Mg (0.500, 0.753, 0.915): 8 Mg at 3.13–3.24 Å, 2 Al at 3.16–3.22 Å, 2 Na at 3.18 Å
   Mg (0.000, 0.757, 0.086): 8 Mg at 3.11–3.30 Å, 2 Al at 3.12 Å, 2 Na at 3.17 Å
   Mg (0.000, 0.500, 0.833): 10 Mg at 3.14–3.24 Å, 2 Al at 3.17 Å
   Mg (0.000, 0.500, 0.337): 10 Mg at 3.13–3.23 Å, 2 Na at 3.18 Å
   Al (0.500, 0.500, 0.663): 10 Mg at 3.12–3.22 Å, 2 Na at 3.21 Å

B) Amm2, 181.1 Å³ per formula unit, relative energy 0.3 kcal/mol; a = 5.119 Å, b = 6.408 Å, c = 11.042 Å
   Na (0.000, 0.500, 0.167): 10 Mg at 3.15–3.24 Å, 2 Al at 3.18 Å
   Mg (0.500, 0.246, 0.083): 2 Al at 3.14–3.25 Å, 8 Mg at 3.14–3.26 Å, 2 Na at 3.17 Å
   Mg (0.500, 0.500, 0.834): 10 Mg at 3.16–3.20 Å, 2 Al at 3.20 Å
   Mg (0.000, 0.244, 0.915): 2 Al at 3.12 Å, 8 Mg at 3.12–3.29 Å, 2 Na at 3.15–3.24 Å
   Mg (0.000, 0.500, 0.666): 10 Mg at 3.14–3.20 Å, 2 Na at 3.20 Å
   Al (0.500, 0.500, 0.338): 10 Mg at 3.12–3.25 Å, 2 Na at 3.18 Å

## Crystal structures (±0.05 eV/atom)

### NaAl2Sb
Space group R3m (No. 160), 24 atoms in the conventional cell
Cell: a = 4.579 Å, c = 32.298 Å
Na ×3; neighbours 9 Al at 2.93–3.13 Å, 3 Sb at 3.73 Å, 1 Na at 4.09 Å
Na ×3; neighbours 3 Al at 3.01 Å, 6 Sb at 3.02–3.48 Å, 1 Na at 4.09 Å
Al ×3; neighbours 4 Al at 2.67–2.77 Å, 3 Na at 2.93 Å
Al ×3; neighbours 3 Al at 2.67 Å, 1 Sb at 2.75 Å, 3 Na at 3.13 Å
Al ×3; neighbours 4 Sb at 2.76–2.90 Å, 3 Na at 3.01 Å
Al ×3; neighbours 1 Al at 2.77 Å, 3 Sb at 2.87 Å, 3 Na at 3.04 Å
Sb ×3; neighbours 4 Al at 2.75 Å, 3 Na at 3.48 Å
Sb ×3; neighbours 4 Al at 2.87–2.90 Å, 6 Na at 3.02–3.73 Å
Volume 97.7 Å³ per formula unit, formation energy -0.040 eV/atom

### NaAlSe2
Space group I4/mcm (No. 140), 16 atoms in the conventional cell
Cell: a = 7.531 Å, c = 6.299 Å
Na ×4; neighbours 8 Se at 3.21 Å
Al ×4; neighbours 4 Se at 2.40 Å
Se ×8; neighbours 2 Al at 2.40 Å, 4 Na at 3.21 Å
Volume 89.3 Å³ per formula unit, formation energy -1.243 eV/atom

### Na3AlSe3
Space group P2_1/c (No. 14), 28 atoms in the conventional cell
Cell: a = 7.429 Å, b = 7.159 Å, c = 14.999 Å, β = 119.40 °
Na ×4; neighbours 6 Se at 2.89–3.54 Å
Na ×4; neighbours 6 Se at 2.86–3.46 Å
Na ×4; neighbours 6 Se at 2.96–3.56 Å
Al ×4; neighbours 4 Se at 2.34–2.43 Å
Se ×4; neighbours 2 Al at 2.39–2.43 Å, 6 Na at 2.89–3.56 Å
Se ×4; neighbours 1 Al at 2.34 Å, 6 Na at 2.87–3.10 Å
Se ×4; neighbours 1 Al at 2.34 Å, 6 Na at 2.86–3.31 Å
Volume 173.8 Å³ per formula unit, formation energy -1.297 eV/atom

### NaAlSe2
Space group C2/c (No. 15), 64 atoms in the conventional cell
Cell: a = 10.647 Å, b = 10.643 Å, c = 13.981 Å, β = 101.10 °
Na ×8; neighbours 6 Se at 2.95–3.14 Å
Na ×8; neighbours 6 Se at 3.00–3.16 Å
Al ×8; neighbours 4 Se at 2.36–2.38 Å
Al ×8; neighbours 4 Se at 2.36–2.38 Å
Se ×4; neighbours 2 Al at 2.38 Å, 4 Na at 3.12–3.15 Å
Se ×4; neighbours 2 Al at 2.38 Å, 4 Na at 3.12–3.16 Å
Se ×8; neighbours 2 Al at 2.37 Å, 2 Na at 2.97–3.04 Å
Se ×8; neighbours 2 Al at 2.38 Å, 4 Na at 3.11–3.16 Å
Se ×8; neighbours 2 Al at 2.36 Å, 2 Na at 2.95–3.00 Å
Volume 97.2 Å³ per formula unit, formation energy -1.255 eV/atom

## Crystal structures (±0.03 eV/atom)

### NaAlO2
Space group Pna2_1 (No. 33), 16 atoms in the conventional cell
Cell: a = 5.384 Å, b = 6.974 Å, c = 5.195 Å
Na ×4; neighbours 5 O at 2.30–2.92 Å
Al ×4; neighbours 4 O at 1.75 Å
O ×4; neighbours 2 Al at 1.76 Å, 3 Na at 2.32–2.92 Å
O ×4; neighbours 2 Al at 1.75 Å, 2 Na at 2.30 Å
Volume 48.8 Å³ per formula unit, formation energy -2.953 eV/atom

### Na7Al3O8
Space group P-1 (No. 2), 36 atoms in the conventional cell
Cell: a = 5.831 Å, b = 7.912 Å, c = 11.247 Å, α = 69.42 °, β = 89.67 °, γ = 71.03 °
Na ×2; neighbours 5 O at 2.23–2.87 Å
Na ×2; neighbours 4 O at 2.29–2.40 Å
Na ×2; neighbours 5 O at 2.34–2.74 Å
Na ×2; neighbours 4 O at 2.25–2.36 Å
Na ×2; neighbours 6 O at 2.35–2.97 Å
Na ×2; neighbours 5 O at 2.25–2.87 Å
Na ×2; neighbours 6 O at 2.32–2.89 Å
Al ×2; neighbours 4 O at 1.74–1.78 Å
Al ×2; neighbours 4 O at 1.74–1.80 Å
Al ×2; neighbours 4 O at 1.73–1.78 Å
O ×2; neighbours 2 Al at 1.78 Å, 4 Na at 2.32–2.87 Å
O ×2; neighbours 1 Al at 1.73 Å, 5 Na at 2.25–2.41 Å
O ×2; neighbours 2 Al at 1.75–1.80 Å, 4 Na at 2.34–2.97 Å
O ×2; neighbours 2 Al at 1.78–1.79 Å, 3 Na at 2.35–2.70 Å
O ×2; neighbours 1 Al at 1.75 Å, 5 Na at 2.29–2.52 Å
O ×2; neighbours 2 Al at 1.76 Å, 4 Na at 2.27–2.89 Å
O ×2; neighbours 1 Al at 1.74 Å, 5 Na at 2.23–2.64 Å
O ×2; neighbours 1 Al at 1.74 Å, 5 Na at 2.27–2.44 Å
Volume 228.0 Å³ per formula unit, formation energy -2.488 eV/atom

### Na17Al5O16
Space group Cm (No. 8), 76 atoms in the conventional cell
Cell: a = 5.928 Å, b = 32.760 Å, c = 5.938 Å, β = 119.67 °
Na ×4; neighbours 5 O at 2.28–3.04 Å
Na ×4; neighbours 4 O at 2.31–2.64 Å
Na ×4; neighbours 5 O at 2.26–2.65 Å
Na ×4; neighbours 5 O at 2.25–2.65 Å
Na ×4; neighbours 4 O at 2.24–2.87 Å
Na ×4; neighbours 5 O at 2.25–2.74 Å
Na ×4; neighbours 5 O at 2.26–2.67 Å
Na ×4; neighbours 4 O at 2.21–2.39 Å
Na ×2; neighbours 4 O at 2.43–2.45 Å
Al ×4; neighbours 4 O at 1.75–1.80 Å
Al ×4; neighbours 4 O at 1.74–1.78 Å
Al ×2; neighbours 4 O at 1.74–1.77 Å
O ×2; neighbours 1 Al at 1.74 Å, 5 Na at 2.26–2.59 Å
O ×4; neighbours 1 Al at 1.76 Å, 5 Na at 2.21–2.56 Å
O ×4; neighbours 2 Al at 1.77–1.80 Å, 4 Na at 2.31–2.87 Å
O ×4; neighbours 2 Al at 1.77 Å, 4 Na at 2.40–2.64 Å
O ×4; neighbours 1 Al at 1.74 Å, 5 Na at 2.26–2.65 Å
O ×2; neighbours 1 Al at 1.74 Å, 5 Na at 2.26–2.58 Å
O ×4; neighbours 1 Al at 1.75 Å, 5 Na at 2.22–2.65 Å
O ×4; neighbours 1 Al at 1.75 Å, 6 Na at 2.26–3.04 Å
O ×4; neighbours 1 Al at 1.74 Å, 5 Na at 2.25–2.67 Å
Volume 501.0 Å³ per formula unit, formation energy -2.281 eV/atom

### Na3AlP8O23
Space group P4_132 (No. 213), 140 atoms in the conventional cell
Cell: a = 11.806 Å
Na ×12; neighbours 6 O at 2.34–2.47 Å
Al ×4; neighbours 6 O at 1.88 Å
P ×24; neighbours 4 O at 1.47–1.61 Å
P ×8; neighbours 4 O at 1.46–1.55 Å
O ×8; neighbours 1 P at 1.46 Å, 3 Na at 2.47 Å
O ×24; neighbours 1 P at 1.47 Å, 2 Na at 2.34–2.38 Å
O ×12; neighbours 2 P at 1.59 Å
O ×24; neighbours 2 P at 1.55–1.61 Å
O ×24; neighbours 1 P at 1.48 Å, 1 Al at 1.88 Å
Volume 411.4 Å³ per formula unit, formation energy -2.562 eV/atom

### Na3Al2P3O12
Space group Cc (No. 9), 80 atoms in the conventional cell
Cell: a = 14.680 Å, b = 8.462 Å, c = 8.521 Å, β = 124.63 °
Na ×4; neighbours 6 O at 2.26–2.57 Å
Na ×4; neighbours 8 O at 2.31–2.70 Å
Na ×4; neighbours 8 O at 2.29–2.82 Å
Al ×4; neighbours 6 O at 1.82–1.99 Å
Al ×4; neighbours 6 O at 1.84–1.98 Å
P ×4; neighbours 4 O at 1.51–1.55 Å
P ×4; neighbours 4 O at 1.52 Å
P ×4; neighbours 4 O at 1.52–1.55 Å
O ×4; neighbours 1 P at 1.55 Å, 1 Al at 1.99 Å, 3 Na at 2.31–2.57 Å
O ×4; neighbours 1 P at 1.52 Å, 1 Al at 1.90 Å, 2 Na at 2.28–2.31 Å
O ×4; neighbours 1 P at 1.53 Å, 1 Al at 1.86 Å, 2 Na at 2.44–2.82 Å
O ×4; neighbours 1 P at 1.51 Å, 1 Al at 1.82 Å
O ×4; neighbours 1 P at 1.53 Å, 1 Al at 1.91 Å, 2 Na at 2.29–2.41 Å
O ×4; neighbours 1 P at 1.53 Å, 1 Al at 1.91 Å, 2 Na at 2.37–2.41 Å
O ×4; neighbours 1 P at 1.52 Å, 1 Al at 1.84 Å, 1 Na at 2.70 Å
O ×4; neighbours 1 P at 1.53 Å, 1 Al at 1.87 Å, 2 Na at 2.58–2.69 Å
O ×4; neighbours 1 P at 1.53 Å, 1 Al at 1.90 Å, 2 Na at 2.42–2.81 Å
O ×4; neighbours 1 P at 1.52 Å, 1 Al at 1.87 Å, 1 Na at 2.43 Å
O ×4; neighbours 1 P at 1.53 Å, 1 Al at 1.89 Å, 2 Na at 2.26–2.39 Å
O ×4; neighbours 1 P at 1.55 Å, 1 Al at 1.98 Å, 3 Na at 2.31–2.48 Å
Volume 217.7 Å³ per formula unit, formation energy -2.840 eV/atom

### Na2AlP4O14
Space group P-1 (No. 2), 21 atoms in the conventional cell
Cell: a = 4.959 Å, b = 7.326 Å, c = 7.863 Å, α = 64.46 °, β = 79.43 °, γ = 81.35 °
Na ×2; neighbours 7 O at 2.24–2.99 Å
Al ×1; neighbours 6 O at 1.87 Å
P ×2; neighbours 4 O at 1.49–1.60 Å
P ×2; neighbours 4 O at 1.46–1.63 Å
O ×2; neighbours 1 P at 1.49 Å, 1 Al at 1.87 Å, 1 Na at 2.39 Å
O ×2; neighbours 1 P at 1.50 Å, 1 Al at 1.88 Å, 1 Na at 2.99 Å
O ×2; neighbours 1 P at 1.51 Å, 1 Al at 1.87 Å, 1 Na at 2.49 Å
O ×2; neighbours 2 P at 1.58–1.60 Å
O ×2; neighbours 1 P at 1.54 Å, 2 Na at 2.37–2.79 Å
O ×2; neighbours 1 O at 1.47 Å, 1 P at 1.63 Å, 1 Na at 2.87 Å
O ×2; neighbours 1 P at 1.46 Å, 1 Na at 2.24 Å
Volume 252.5 Å³ per formula unit, formation energy -2.329 eV/atom